Reactions of solids, 0 K (calculated)

3 MgTe + Cd3N2 ⟶ Mg3N2 + 3 CdTe
Formation energies (kcal/mol): MgTe −49.6; Cd3N2 54.6; Mg3N2 −104.6; CdTe −24.5.
ΔE = 1×(−104.6) + 3×(−24.5) − 3×(−49.6) − 1×(54.6) ≈ −84 ± 9 kcal/mol

Mg3N2 + 3 ZnI2 ⟶ 3 MgI2 + Zn3N2
Formation energies (kcal/mol): Mg3N2 −105; ZnI2 −52; MgI2 −88; Zn3N2 −6.
ΔE = 3×(−88) + 1×(−6) − 1×(−105) − 3×(−52) = −9 ± 11 kcal/mol

3 BaSe + 2 YCl3 ⟶ 3 BaCl2 + Y2Se3
Formation energies (kcal/mol): BaSe −110.4; YCl3 −243.3; BaCl2 −206.8; Y2Se3 −253.3.
ΔE = 3×(−206.8) + 1×(−253.3) − 3×(−110.4) − 2×(−243.3) ≈ −56 ± 10 kcal/mol

2 BeI2 + HfO2 ⟶ 2 BeO + HfI4
Formation energies (kcal/mol): BeI2 −50.2; HfO2 −268.2; BeO −146.0; HfI4 −118.6.
ΔE = 2×(−146.0) + 1×(−118.6) − 2×(−50.2) − 1×(−268.2) ≈ −42 ± 3 kcal/mol

2 YF3 + Nd2Se3 ⟶ Y2Se3 + 2 NdF3
Formation energies (kcal/mol): YF3 −414.5; Nd2Se3 −254.3; Y2Se3 −253.3; NdF3 −406.1.
ΔE = 1×(−253.3) + 2×(−406.1) − 2×(−414.5) − 1×(−254.3) ≈ 18 ± 9 kcal/mol

3 CdS + Ga2Se3 ⟶ 3 CdSe + Ga2S3
Formation energies (kcal/mol): CdS −37; Ga2Se3 −86; CdSe −35; Ga2S3 −100.
ΔE = 3×(−35) + 1×(−100) − 3×(−37) − 1×(−86) = −8 ± 8 kcal/mol

4 YF3 + 3 HfCl4 ⟶ 4 YCl3 + 3 HfF4
Formation energies (kcal/mol): YF3 −414.50; HfCl4 −239.75; YCl3 −243.29; HfF4 −463.94.
ΔE = 4×(−243.29) + 3×(−463.94) − 4×(−414.50) − 3×(−239.75) ≈ 12 ± 5 kcal/mol

Ag2Se + BeI2 ⟶ 2 AgI + BeSe
Formation energies (kcal/mol): Ag2Se −9.9; BeI2 −50.2; AgI −14.9; BeSe −48.6.
ΔE = 2×(−14.9) + 1×(−48.6) − 1×(−9.9) − 1×(−50.2) ≈ −18 ± 4 kcal/mol

6 AgF + Lu2S3 ⟶ 3 Ag2S + 2 LuF3
Formation energies (kcal/mol): AgF −48.78; Lu2S3 −269.58; Ag2S −7.12; LuF3 −402.30.
ΔE = 3×(−7.12) + 2×(−402.30) − 6×(−48.78) − 1×(−269.58) ≈ −264 ± 9 kcal/mol

Ag2S + BaBr2 ⟶ 2 AgBr + BaS
Formation energies (kcal/mol): Ag2S −7.1; BaBr2 −178.6; AgBr −22.4; BaS −113.1.
ΔE = 2×(−22.4) + 1×(−113.1) − 1×(−7.1) − 1×(−178.6) ≈ 28 ± 3 kcal/mol